# Relaxed crystal structures (computed, ±5 kJ/mol per atom)

SrH16O10
Space group P1 (No. 1), 54 atoms in the conventional cell
Cell: a = 6.174 Å, b = 6.212 Å, c = 11.288 Å, α = 90.40 °, β = 97.33 °, γ = 90.14 °
Sr ×1; neighbours 8 O at 2.59–2.66 Å
Sr ×1; neighbours 8 O at 2.57–2.68 Å
H ×1; neighbours 1 O at 0.98 Å
H ×1; neighbours 1 O at 1.00 Å
H ×1; neighbours 1 O at 0.97 Å
H ×1; neighbours 1 O at 1.00 Å
H ×1; neighbours 1 O at 1.00 Å
H ×1; neighbours 1 O at 0.98 Å
H ×1; neighbours 1 O at 0.97 Å
H ×1; neighbours 1 O at 1.00 Å
H ×1; neighbours 1 O at 0.97 Å
H ×1; neighbours 1 O at 1.00 Å
H ×1; neighbours 1 O at 0.97 Å
H ×1; neighbours 1 O at 1.00 Å
H ×1; neighbours 1 O at 0.98 Å
H ×1; neighbours 1 O at 1.00 Å
H ×1; neighbours 1 O at 0.97 Å
H ×1; neighbours 1 O at 1.00 Å
H ×1; neighbours 1 O at 0.97 Å
H ×1; neighbours 1 O at 1.00 Å
H ×1; neighbours 1 O at 1.00 Å
H ×1; neighbours 1 O at 0.97 Å
H ×1; neighbours 1 O at 0.97 Å
H ×1; neighbours 1 O at 1.00 Å
H ×1; neighbours 1 O at 0.98 Å
H ×1; neighbours 1 O at 1.00 Å
H ×1; neighbours 1 O at 0.98 Å
H ×1; neighbours 1 O at 1.00 Å
H ×1; neighbours 1 O at 1.00 Å
H ×1; neighbours 1 O at 0.98 Å
H ×1; neighbours 1 O at 0.98 Å
H ×1; neighbours 1 O at 1.00 Å
H ×1; neighbours 1 O at 0.97 Å
H ×1; neighbours 1 O at 1.00 Å
O ×1; neighbours 1 O at 1.49 Å
O ×1; neighbours 1 O at 1.49 Å
O ×1; neighbours 1 O at 1.49 Å
O ×1; neighbours 1 O at 1.49 Å
O ×1; neighbours 2 H at 0.98–1.00 Å, 1 Sr at 2.59 Å
O ×1; neighbours 2 H at 0.97–1.00 Å, 1 Sr at 2.60 Å
O ×1; neighbours 2 H at 0.98–1.00 Å, 1 Sr at 2.64 Å
O ×1; neighbours 2 H at 0.97–1.00 Å, 1 Sr at 2.64 Å
O ×1; neighbours 2 H at 0.97–1.00 Å, 1 Sr at 2.65 Å
O ×1; neighbours 2 H at 0.97–1.00 Å, 1 Sr at 2.64 Å
O ×1; neighbours 2 H at 0.98–1.00 Å, 1 Sr at 2.62 Å
O ×1; neighbours 2 H at 0.97–1.00 Å, 1 Sr at 2.63 Å
O ×1; neighbours 2 H at 0.97–1.00 Å, 1 Sr at 2.63 Å
O ×1; neighbours 2 H at 0.97–1.00 Å, 1 Sr at 2.66 Å
O ×1; neighbours 2 H at 0.97–1.00 Å, 1 Sr at 2.62 Å
O ×1; neighbours 2 H at 0.98–1.00 Å, 1 Sr at 2.63 Å
O ×1; neighbours 2 H at 0.98–1.00 Å, 1 Sr at 2.57 Å
O ×1; neighbours 2 H at 0.98–1.00 Å, 1 Sr at 2.58 Å
O ×1; neighbours 2 H at 0.98–1.00 Å, 1 Sr at 2.68 Å
O ×1; neighbours 2 H at 0.97–1.00 Å, 1 Sr at 2.63 Å
Volume 214.7 Å³ per formula unit, formation energy -3222 kJ/mol

---

SrH4O6
Space group Cc (No. 9), 44 atoms in the conventional cell
Cell: a = 7.857 Å, b = 6.112 Å, c = 9.637 Å, β = 94.50 °
Sr ×4; neighbours 10 O at 2.57–2.80 Å
H ×4; neighbours 1 O at 0.99 Å
H ×4; neighbours 1 O at 0.97 Å
H ×4; neighbours 1 O at 0.97 Å
H ×4; neighbours 1 O at 0.97 Å
O ×4; neighbours 2 H at 0.97–0.99 Å, 2 Sr at 2.64–2.74 Å
O ×4; neighbours 1 O at 1.34 Å, 2 Sr at 2.57–2.59 Å
O ×4; neighbours 2 H at 0.97 Å, 2 Sr at 2.64–2.74 Å
O ×4; neighbours 1 O at 1.34 Å, 2 Sr at 2.62–2.64 Å
O ×4; neighbours 1 O at 1.33 Å, 1 Sr at 2.80 Å
O ×4; neighbours 1 O at 1.33 Å, 1 Sr at 2.72 Å
Volume 115.3 Å³ per formula unit, formation energy -1192 kJ/mol

---

SrH4O3
Space group P1 (No. 1), 16 atoms in the conventional cell
Cell: a = 3.699 Å, b = 6.013 Å, c = 6.697 Å, α = 93.61 °, β = 90.35 °, γ = 91.79 °
Sr ×1; neighbours 8 O at 2.55–2.72 Å
Sr ×1; neighbours 8 O at 2.53–2.81 Å
H ×1; neighbours 1 O at 0.99 Å
H ×1; neighbours 1 O at 1.01 Å
H ×1; neighbours 1 O at 0.96 Å
H ×1; neighbours 1 O at 1.04 Å
H ×1; neighbours 1 O at 0.97 Å
H ×1; neighbours 1 O at 0.96 Å
H ×1; neighbours 1 O at 0.97 Å
H ×1; neighbours 1 O at 0.96 Å
O ×1; neighbours 2 H at 0.99 Å, 2 Sr at 2.68–2.73 Å
O ×1; neighbours 1 H at 0.96 Å, 2 Sr at 2.53–2.59 Å
O ×1; neighbours 1 H at 0.97 Å, 2 Sr at 2.55–2.63 Å
O ×1; neighbours 2 H at 0.97–1.04 Å, 2 Sr at 2.76–2.81 Å
O ×1; neighbours 1 H at 0.96 Å, 4 Sr at 2.59–2.69 Å
O ×1; neighbours 1 H at 0.96 Å, 4 Sr at 2.58–2.72 Å
Volume 74.3 Å³ per formula unit, formation energy -1301 kJ/mol